## Relaxed crystal structures (calculated, ±0.03 eV per atom)

### Sr2MgZn2Sn2P4O16
Space group P1 (No. 1), 27 atoms in the conventional cell
Cell: a = 5.765 Å, b = 7.354 Å, c = 9.719 Å, α = 106.27 °, β = 99.73 °, γ = 99.91 °
Sr ×1 at 0.5872 0.3321 0.9870; neighbours 10 O at 2.49–3.28 Å
Sr ×1 at 0.1600 0.7917 0.8901; neighbours 7 O at 2.46–2.69 Å
Mg ×1 at 0.0548 0.2082 0.1930; neighbours 5 O at 1.92–2.29 Å
Zn ×1 at 0.5530 0.1570 0.5916; neighbours 3 O at 1.94–2.07 Å, 1 Sn at 2.58 Å
Zn ×1 at 0.4610 0.7847 0.3379; neighbours 4 O at 1.92–2.06 Å
Sn ×1 at 0.9147 0.5893 0.4830; neighbours 5 O at 2.33–2.93 Å
Sn ×1 at 0.1994 0.3301 0.5909; neighbours 3 O at 2.15–2.85 Å, 1 Zn at 2.58 Å
P ×1 at 0.9149 0.7564 0.1954; neighbours 4 O at 1.51–1.57 Å
P ×1 at 0.0353 0.2584 0.8581; neighbours 4 O at 1.51–1.57 Å
P ×1 at 0.5179 0.1939 0.2692; neighbours 4 O at 1.53–1.55 Å
P ×1 at 0.5675 0.7898 0.6934; neighbours 4 O at 1.50–1.58 Å
O ×1 at 0.0259 0.2930 0.0198; neighbours 1 P at 1.53 Å, 1 Mg at 1.94 Å, 2 Sr at 2.57–3.28 Å
O ×1 at 0.6678 0.6661 0.2234; neighbours 1 P at 1.57 Å, 1 Zn at 1.92 Å, 1 Sr at 2.76 Å, 1 Sn at 2.93 Å
O ×1 at 0.1172 0.0741 0.7964; neighbours 1 P at 1.51 Å, 2 Sr at 2.52–2.99 Å
O ×1 at 0.7647 0.6746 0.6944; neighbours 1 P at 1.53 Å, 1 Sn at 2.33 Å, 1 Sr at 2.55 Å
O ×1 at 0.2268 0.4283 0.8435; neighbours 1 P at 1.57 Å, 1 Sn at 2.33 Å, 2 Sr at 2.62–2.69 Å
O ×1 at 0.5614 0.8775 0.5642; neighbours 1 P at 1.56 Å, 2 Zn at 2.01–2.06 Å
O ×1 at 0.5606 0.0701 0.3709; neighbours 1 P at 1.54 Å, 2 Zn at 2.00–2.07 Å
O ×1 at 0.5790 0.9352 0.8395; neighbours 1 P at 1.50 Å, 2 Sr at 2.65–2.86 Å
O ×1 at 0.9661 0.9755 0.2439; neighbours 1 P at 1.51 Å, 1 Mg at 1.92 Å
O ×1 at 0.3616 0.0763 0.1161; neighbours 1 P at 1.53 Å, 1 Mg at 2.29 Å, 2 Sr at 2.51–2.80 Å
O ×1 at 0.8973 0.6636 0.0325; neighbours 1 P at 1.52 Å, 2 Sr at 2.46–2.64 Å
O ×1 at 0.1144 0.6907 0.2889; neighbours 1 P at 1.57 Å, 1 Zn at 1.93 Å, 1 Sn at 2.58 Å
O ×1 at 0.7902 0.2719 0.7770; neighbours 1 P at 1.53 Å, 1 Zn at 1.94 Å, 1 Sr at 2.49 Å
O ×1 at 0.7606 0.2987 0.2497; neighbours 1 P at 1.55 Å, 1 Mg at 2.03 Å, 1 Sn at 2.54 Å, 1 Sr at 2.67 Å
O ×1 at 0.3803 0.3461 0.3382; neighbours 1 P at 1.55 Å, 1 Mg at 2.05 Å, 1 Sn at 2.85 Å
O ×1 at 0.3146 0.6410 0.6497; neighbours 1 P at 1.58 Å, 2 Sn at 2.15–2.49 Å, 1 Sr at 2.66 Å
Volume 379.2 Å³ per formula unit, formation energy -67.09 eV per formula unit

### Sr2MgZn2Sn2P4O16
Space group P1 (No. 1), 27 atoms in the conventional cell
Cell: a = 5.666 Å, b = 8.092 Å, c = 9.186 Å, α = 69.41 °, β = 77.97 °, γ = 85.77 °
Sr ×1 at 0.8418 0.2306 0.0481; neighbours 7 O at 2.39–2.87 Å
Sr ×1 at 0.1551 0.7908 0.9989; neighbours 8 O at 2.39–3.24 Å
Mg ×1 at 0.7966 0.6316 0.8358; neighbours 5 O at 1.95–2.16 Å
Zn ×1 at 0.1516 0.5765 0.4352; neighbours 3 O at 2.10 Å, 1 Zn at 2.42 Å
Zn ×1 at 0.9666 0.3142 0.4410; neighbours 3 O at 2.02–2.08 Å, 1 Zn at 2.42 Å
Sn ×1 at 0.4007 0.1806 0.5606; neighbours 3 O at 2.10–2.27 Å
Sn ×1 at 0.5848 0.8225 0.4483; neighbours 4 O at 2.17–2.42 Å
P ×1 at 0.6308 0.5671 0.2264; neighbours 4 O at 1.52–1.56 Å
P ×1 at 0.3544 0.4463 0.7600; neighbours 4 O at 1.53–1.56 Å
P ×1 at 0.2298 0.0298 0.2595; neighbours 4 O at 1.51–1.58 Å
P ×1 at 0.7808 0.9738 0.7762; neighbours 4 O at 1.51–1.56 Å
O ×1 at 0.1120 0.4897 0.8492; neighbours 1 P at 1.53 Å, 1 Mg at 2.05 Å, 2 Sr at 2.59–3.24 Å
O ×1 at 0.3694 0.6092 0.2117; neighbours 1 P at 1.52 Å, 1 Zn at 2.10 Å, 1 Sr at 2.48 Å
O ×1 at 0.3405 0.2573 0.7610; neighbours 1 P at 1.53 Å, 1 Sn at 2.10 Å
O ×1 at 0.9928 0.8517 0.7454; neighbours 1 P at 1.54 Å, 1 Mg at 1.99 Å, 1 Sr at 2.56 Å
O ×1 at 0.5645 0.4669 0.8335; neighbours 1 P at 1.53 Å, 1 Mg at 1.95 Å, 1 Sr at 2.87 Å
O ×1 at 0.7569 0.1283 0.6207; neighbours 1 P at 1.56 Å, 1 Zn at 2.02 Å, 1 Sn at 2.18 Å
O ×1 at 0.2210 0.8425 0.3941; neighbours 1 P at 1.58 Å, 1 Zn at 2.10 Å, 1 Sn at 2.20 Å
O ×1 at 0.8234 0.0377 0.9041; neighbours 1 P at 1.51 Å, 2 Sr at 2.39–2.68 Å
O ×1 at 0.7401 0.7130 0.2653; neighbours 1 P at 1.55 Å, 1 Sn at 2.17 Å, 1 Sr at 2.94 Å
O ×1 at 0.1723 0.0128 0.1119; neighbours 1 P at 1.51 Å, 2 Sr at 2.39–2.49 Å
O ×1 at 0.7875 0.5557 0.0727; neighbours 1 P at 1.53 Å, 1 Mg at 2.03 Å, 2 Sr at 2.71–2.74 Å
O ×1 at 0.6443 0.3867 0.3615; neighbours 1 P at 1.56 Å, 1 Zn at 2.08 Å, 1 Sn at 2.27 Å
O ×1 at 0.3959 0.5688 0.5828; neighbours 1 P at 1.56 Å, 1 Zn at 2.11 Å, 1 Sn at 2.21 Å
O ×1 at 0.4904 0.0862 0.2416; neighbours 1 P at 1.54 Å, 1 Sn at 2.42 Å, 1 Sr at 2.43 Å
O ×1 at 0.0438 0.1591 0.3055; neighbours 1 P at 1.53 Å, 1 Zn at 2.03 Å, 1 Sr at 2.70 Å
O ×1 at 0.5572 0.8541 0.8241; neighbours 1 P at 1.54 Å, 1 Mg at 2.16 Å, 1 Sr at 2.47 Å
Volume 385.6 Å³ per formula unit, formation energy -67.72 eV per formula unit

### Sr2MgZn2Sn2P4O16
Space group P1 (No. 1), 27 atoms in the conventional cell
Cell: a = 5.374 Å, b = 8.166 Å, c = 9.481 Å, α = 67.80 °, β = 76.27 °, γ = 84.80 °
Sr ×1 at 0.9111 0.2599 0.9842; neighbours 8 O at 2.38–2.82 Å
Sr ×1 at 0.1080 0.7032 0.9994; neighbours 8 O at 2.48–2.86 Å
Mg ×1 at 0.5376 0.9296 0.0486; neighbours 5 O at 1.93–2.05 Å
Zn ×1 at 0.9650 0.6853 0.5948; neighbours 4 O at 2.02–2.14 Å
Zn ×1 at 0.0154 0.3211 0.3966; neighbours 4 O at 2.01–2.31 Å, 1 Sn at 2.63 Å
Sn ×1 at 0.3779 0.2000 0.5542; neighbours 3 O at 2.16–2.25 Å, 1 Zn at 2.63 Å
Sn ×1 at 0.5467 0.8653 0.4936; neighbours 3 O at 2.14–2.87 Å
P ×1 at 0.5788 0.5275 0.2214; neighbours 4 O at 1.51–1.58 Å
P ×1 at 0.4337 0.4556 0.7563; neighbours 4 O at 1.52–1.56 Å
P ×1 at 0.2247 0.0276 0.2450; neighbours 4 O at 1.51–1.55 Å
P ×1 at 0.7688 0.9632 0.7663; neighbours 4 O at 1.53–1.55 Å
O ×1 at 0.2901 0.4566 0.9143; neighbours 1 P at 1.52 Å, 2 Sr at 2.48–2.51 Å
O ×1 at 0.2910 0.5166 0.2341; neighbours 1 P at 1.53 Å, 1 Zn at 2.15 Å, 1 Sr at 2.54 Å
O ×1 at 0.3552 0.2816 0.7484; neighbours 1 P at 1.55 Å, 1 Sn at 2.16 Å, 1 Sr at 2.82 Å
O ×1 at 0.9507 0.8178 0.7387; neighbours 1 P at 1.53 Å, 1 Zn at 2.02 Å, 1 Sr at 2.61 Å
O ×1 at 0.7252 0.4706 0.7323; neighbours 1 P at 1.54 Å, 1 Zn at 2.08 Å, 1 Sr at 2.72 Å
O ×1 at 0.7615 0.1199 0.6148; neighbours 1 P at 1.53 Å, 1 Sn at 2.25 Å, 1 Zn at 2.31 Å
O ×1 at 0.2197 0.8688 0.4009; neighbours 1 P at 1.55 Å, 1 Sn at 2.14 Å, 1 Zn at 2.14 Å
O ×1 at 0.8594 0.0174 0.8863; neighbours 1 P at 1.55 Å, 1 Mg at 2.00 Å, 2 Sr at 2.54–2.74 Å
O ×1 at 0.6562 0.7158 0.1922; neighbours 1 P at 1.53 Å, 1 Mg at 1.93 Å, 1 Sr at 2.69 Å
O ×1 at 0.1603 0.9650 0.1233; neighbours 1 P at 1.54 Å, 1 Mg at 2.02 Å, 2 Sr at 2.68–2.86 Å
O ×1 at 0.7458 0.4807 0.0892; neighbours 1 P at 1.51 Å, 2 Sr at 2.38–2.55 Å
O ×1 at 0.6521 0.3998 0.3793; neighbours 1 P at 1.58 Å, 1 Zn at 2.02 Å, 1 Sn at 2.19 Å
O ×1 at 0.3324 0.6130 0.6270; neighbours 1 P at 1.56 Å, 1 Zn at 2.07 Å, 1 Sn at 2.22 Å
O ×1 at 0.5107 0.0817 0.1804; neighbours 1 P at 1.55 Å, 1 Mg at 2.04 Å, 1 Sr at 2.61 Å, 1 Sn at 2.87 Å
O ×1 at 0.0418 0.1734 0.2649; neighbours 1 P at 1.51 Å, 1 Zn at 2.01 Å, 1 Sr at 2.73 Å
O ×1 at 0.4979 0.8887 0.8543; neighbours 1 P at 1.54 Å, 1 Mg at 2.05 Å, 1 Sr at 2.49 Å
Volume 374.2 Å³ per formula unit, formation energy -66.74 eV per formula unit

### Sr2MgZn2Sn2P4O16
Space group P-1 (No. 2), 27 atoms in the conventional cell
Cell: a = 5.796 Å, b = 7.731 Å, c = 8.995 Å, α = 69.25 °, β = 76.24 °, γ = 87.55 °
Sr ×2 at 0.8924 0.2359 0.9895; neighbours 8 O at 2.38–2.76 Å
Mg ×1 at 0.5000 0.5000 0.0000; neighbours 6 O at 2.03–2.14 Å
Zn ×2 at 0.0456 0.7468 0.5470; neighbours 3 O at 1.97–2.13 Å
Sn ×2 at 0.3737 0.1663 0.5359; neighbours 3 O at 2.13–2.35 Å
P ×2 at 0.6148 0.5534 0.2450; neighbours 4 O at 1.53–1.57 Å
P ×2 at 0.2523 0.0765 0.2078; neighbours 4 O at 1.51–1.56 Å
O ×2 at 0.2219 0.4778 0.9055; neighbours 1 P at 1.55 Å, 1 Mg at 2.03 Å, 2 Sr at 2.52–2.70 Å
O ×2 at 0.3663 0.5642 0.2135; neighbours 1 P at 1.53 Å, 1 Mg at 2.11 Å, 1 Sr at 2.66 Å
O ×2 at 0.2877 0.2770 0.7359; neighbours 1 P at 1.53 Å, 1 Sn at 2.20 Å, 1 Sr at 2.76 Å
O ×2 at 0.9828 0.8365 0.7321; neighbours 1 P at 1.56 Å, 1 Zn at 1.97 Å, 1 Sr at 2.64 Å
O ×2 at 0.7084 0.0975 0.6484; neighbours 1 P at 1.55 Å, 1 Zn at 2.01 Å, 1 Sn at 2.35 Å
O ×2 at 0.7897 0.9769 0.9300; neighbours 1 P at 1.51 Å, 2 Sr at 2.38–2.48 Å
O ×2 at 0.6374 0.3833 0.4007; neighbours 1 P at 1.57 Å, 1 Sn at 2.13 Å, 1 Zn at 2.13 Å
O ×2 at 0.4649 0.2147 0.1537; neighbours 1 P at 1.53 Å, 1 Mg at 2.14 Å, 1 Sr at 2.54 Å
Volume 365.7 Å³ per formula unit, formation energy -66.56 eV per formula unit